Relaxed crystal structure (calculated, from a machine-learned potential, ±3 kJ/mol per atom)

SrS2
Space group I4/mcm (No. 140), 12 atoms in the conventional cell
Cell: a = 6.076 Å, c = 7.605 Å
Sr ×4 at 0.5000 0.5000 0.2500; neighbours 8 S at 3.07 Å
S ×8 at 0.8773 0.3773 0.0000; neighbours 1 S at 2.11 Å, 4 Sr at 3.07 Å
Volume 70.2 Å³ per formula unit, formation energy -483 kJ/mol